Crystal structure (computed, from a machine-learned potential, ±0.03 eV/atom)

PbMnS2O8
Space group P4_12_12 (No. 92), 48 atoms in the conventional cell
Cell: a = 6.719 Å, c = 13.718 Å
Mn ×4 at 0.1653 0.1653 0.0000; neighbours 6 O at 2.15–2.22 Å
Pb ×4 at 0.7490 0.7490 0.0000; neighbours 8 O at 2.51–2.85 Å
S ×8 at 0.2460 0.1739 0.2430; neighbours 4 O at 1.47 Å
O ×8 at 0.1158 0.2094 0.3276; neighbours 1 S at 1.47 Å, 2 Pb at 2.55–2.69 Å
O ×8 at 0.1202 0.1697 0.1554; neighbours 1 S at 1.47 Å, 1 Mn at 2.15 Å, 1 Pb at 2.85 Å
O ×8 at 0.4894 0.1388 0.0048; neighbours 1 S at 1.47 Å, 1 Mn at 2.19 Å
O ×8 at 0.3902 0.3403 0.2354; neighbours 1 S at 1.48 Å, 1 Mn at 2.22 Å, 1 Pb at 2.51 Å
Volume 154.8 Å³ per formula unit, formation energy -1.750 eV/atom

* * *

Crystal structures (±0.05 eV/atom)

Be6Y4Fe3Si6O30
Space group P1 (No. 1), 98 atoms in the conventional cell
Cell: a = 7.619 Å, b = 10.030 Å, c = 13.780 Å, α = 90.77 °, β = 90.08 °, γ = 90.25 °
Y: neighbours 8 O at 2.05–2.67 Å
Be: neighbours 4 O at 1.53–1.76 Å
Fe: neighbours 6 O at 1.74–2.25 Å
Si: neighbours 4 O at 1.55–1.71 Å
O: neighbours 0 to 1 Be at 1.53–1.76 Å, 0 to 1 Si at 1.55–1.71 Å, 0 to 1 Fe at 1.74–2.25 Å, 0 to 2 Y at 2.05–2.67 Å
Volume 526.4 Å³ per formula unit, formation energy -2.952 eV/atom

---

Ca3Zn
Space group I4/mmm (No. 139), 8 atoms in the conventional cell
Cell: a = 5.043 Å, c = 10.524 Å
Ca ×2 at 0.5000 0.5000 0.0000; neighbours 4 Zn at 3.57 Å, 8 Ca at 3.64 Å
Ca ×4 at 0.0000 0.5000 0.7500; neighbours 8 Ca at 3.57–3.64 Å, 4 Zn at 3.64 Å
Zn ×2 at 0.5000 0.5000 0.5000; neighbours 12 Ca at 3.57–3.64 Å
Volume 133.8 Å³ per formula unit, formation energy 0.086 eV/atom
Same arrangement of atoms: YbSm3, Ti3Nb, Rb3Pm, MnTl3

---

CeNi2Ge2
Space group I4/mmm (No. 139), 10 atoms in the conventional cell
Cell: a = 4.125 Å, c = 9.787 Å
Ce ×2 at 0.5000 0.5000 0.5000; neighbours 10 Ge at 3.19–3.61 Å, 8 Ni at 3.20 Å, 4 Ce at 4.12 Å
Ni ×4 at 0.0000 0.5000 0.7500; neighbours 4 Ge at 2.37 Å, 4 Ni at 2.92 Å, 4 Ce at 3.20 Å
Ge ×4 at 0.0000 0.0000 0.6313; neighbours 4 Ni at 2.37 Å, 1 Ge at 2.57 Å, 5 Ce at 3.19–3.61 Å
Volume 83.3 Å³ per formula unit, formation energy -0.799 eV/atom
Same arrangement of atoms: EuNi2Ge2, ErNi2P2, URh2Ge2, DyIr2Si2

---

MgYb2Ti2O6
Space group R-3 (No. 148), 33 atoms in the conventional cell
Cell: a = 5.317 Å, c = 16.396 Å
Yb ×6 at 0.6667 0.3333 0.6622; neighbours 6 O at 2.32–2.45 Å
Mg ×3 at 0.0000 0.0000 0.5000; neighbours 6 O at 2.08 Å
Ti ×6 at 0.6667 0.3333 0.4847; neighbours 6 O at 2.02–2.19 Å
O ×18 at 0.3242 0.3379 0.4326; neighbours 2 Ti at 2.02–2.19 Å, 1 Mg at 2.08 Å, 2 Yb at 2.32–2.45 Å
Volume 133.8 Å³ per formula unit, formation energy -2.998 eV/atom
Same arrangement of atoms: MgMn2Al2O6

---

MgCo2Mo2O8
Space group P2 (No. 3), 13 atoms in the conventional cell
Cell: a = 4.826 Å, b = 5.752 Å, c = 5.012 Å, β = 91.31 °
Mg ×1 at 0.0000 0.9185 0.5000; neighbours 6 O at 1.98–2.12 Å
Co ×1 at 0.0000 0.3705 0.5000; neighbours 6 O at 2.02–2.28 Å
Co ×1 at 0.5000 0.6268 0.5000; neighbours 6 O at 1.98–2.27 Å
Mo ×1 at 0.0000 0.8118 0.0000; neighbours 6 O at 1.88–2.18 Å
Mo ×1 at 0.5000 0.1764 0.0000; neighbours 6 O at 1.82–2.18 Å
O ×2 at 0.1531 0.6332 0.2805; neighbours 1 Mo at 1.88 Å, 2 Co at 1.98–2.02 Å, 1 Mg at 2.12 Å
O ×2 at 0.3447 0.3689 0.7515; neighbours 1 Mo at 1.82 Å, 2 Co at 2.06–2.10 Å
O ×2 at 0.6924 0.8899 0.2209; neighbours 2 Mo at 1.93–2.18 Å, 1 Mg at 2.02 Å, 1 Co at 2.27 Å
O ×2 at 0.8159 0.1023 0.7791; neighbours 2 Mo at 1.95–2.18 Å, 1 Mg at 1.98 Å, 1 Co at 2.28 Å
Volume 139.1 Å³ per formula unit, formation energy -1.767 eV/atom

---

Na2CuScCl6
Space group Fm-3m (No. 225), 40 atoms in the conventional cell
Cell: a = 9.873 Å
Na ×8 at 0.7500 0.2500 0.2500; neighbours 12 Cl at 3.49 Å
Sc ×4 at 0.0000 0.5000 0.5000; neighbours 6 Cl at 2.45 Å
Cu ×4 at 0.5000 0.0000 0.0000; neighbours 6 Cl at 2.48 Å
Cl ×24 at 0.2485 0.0000 0.0000; neighbours 1 Sc at 2.45 Å, 1 Cu at 2.48 Å, 4 Na at 3.49 Å
Volume 240.6 Å³ per formula unit, formation energy -1.850 eV/atom
Same arrangement of atoms: Pb2YbNbO6, K2LiRhF6, Ba2CoMoO6, Ca2TiSiO6

---

LiMoO2
Space group C2/m (No. 12), 16 atoms in the conventional cell
Cell: a = 10.545 Å, b = 2.793 Å, c = 4.980 Å, β = 99.74 °
Li ×2 at 0.0000 0.5000 0.0000; neighbours 6 O at 2.02–2.15 Å
Li ×2 at 0.0000 0.0000 0.5000; neighbours 6 O at 2.00–2.19 Å
Mo ×4 at 0.7523 0.0000 0.7176; neighbours 6 O at 2.07–2.13 Å, 4 Mo at 2.57–2.79 Å
O ×4 at 0.6122 0.0000 0.3713; neighbours 3 Li at 2.00–2.02 Å, 3 Mo at 2.07–2.10 Å
O ×4 at 0.8639 0.0000 0.1161; neighbours 3 Mo at 2.12 Å, 3 Li at 2.15–2.19 Å
Volume 36.1 Å³ per formula unit, formation energy -2.095 eV/atom

---

ReTe2Cl12
Space group R-3 (No. 148), 135 atoms in the conventional cell
Cell: a = 11.001 Å, c = 34.959 Å
Re ×6 at 0.6667 0.3333 0.0803; neighbours 6 Cl at 2.36 Å
Re ×3 at 0.3333 0.6667 0.1667; neighbours 6 Cl at 2.35 Å
Te ×18 at 0.3674 0.3602 0.2521; neighbours 3 Cl at 2.31 Å
Cl ×18 at 0.5655 0.1323 0.0407; neighbours 1 Re at 2.36 Å
Cl ×18 at 0.1145 0.8935 0.1238; neighbours 1 Te at 2.31 Å
Cl ×18 at 0.2008 0.0932 0.2133; neighbours 1 Re at 2.36 Å
Cl ×18 at 0.5360 0.7555 0.2048; neighbours 1 Re at 2.35 Å
Cl ×18 at 0.2087 0.7759 0.0427; neighbours 1 Te at 2.31 Å
Cl ×18 at 0.2164 0.0857 0.0422; neighbours 1 Te at 2.32 Å
Volume 407.1 Å³ per formula unit, formation energy -0.711 eV/atom
Same arrangement of atoms: MoTe2Cl12